Crystal structure (calculated, from a machine-learned potential, ±0.05 eV/atom)

### Be13Sb
Space group Cc (No. 9), 56 atoms in the conventional cell
Cell: a = 12.599 Å, b = 7.254 Å, c = 7.295 Å, β = 125.36 °
Be ×4 at 0.8617 0.0719 0.9363; neighbours 10 Be at 2.15–2.29 Å
Be ×4 at 0.6435 0.0737 0.7185; neighbours 10 Be at 2.13–2.33 Å, 1 Sb at 2.77 Å
Be ×4 at 0.7511 0.2488 0.0043; neighbours 12 Be at 2.13–2.16 Å
Be ×4 at 0.8589 0.4260 0.2880; neighbours 10 Be at 2.13–2.32 Å, 1 Sb at 2.72 Å
Be ×4 at 0.7520 0.0370 0.5713; neighbours 10 Be at 2.13–2.30 Å
Be ×4 at 0.7504 0.8167 0.7896; neighbours 10 Be at 2.14–2.30 Å, 1 Sb at 2.85 Å
Be ×4 at 0.9272 0.6407 0.5692; neighbours 10 Be at 2.14–2.33 Å, 1 Sb at 2.78 Å
Be ×4 at 0.5742 0.8597 0.4336; neighbours 10 Be at 2.13–2.32 Å, 1 Sb at 2.71 Å
Be ×4 at 0.7507 0.5368 0.9364; neighbours 10 Be at 2.15–2.32 Å, 1 Sb at 2.91 Å
Be ×4 at 0.7504 0.3162 0.7180; neighbours 10 Be at 2.14–2.32 Å
Be ×4 at 0.0738 0.8587 0.7155; neighbours 10 Be at 2.15–2.29 Å
Be ×4 at 0.4292 0.6381 0.2918; neighbours 10 Be at 2.15–2.28 Å, 1 Sb at 2.81 Å
Be ×4 at 0.6402 0.5706 0.5702; neighbours 10 Be at 2.16–2.28 Å, 1 Sb at 2.90 Å
Sb ×4 at 0.0014 0.2780 0.7088; neighbours 8 Be at 2.71–2.91 Å
Volume 135.9 Å³ per formula unit, formation energy 0.153 eV/atom